## Crystal structures (computed, ±0.05 eV/atom)

LaCd11
Space group Pm-3m (No. 221), 36 atoms in the conventional cell
Cell: a = 9.276 Å
La ×3 at 0.5000 0.0000 0.0000; neighbours 20 Cd at 3.50–3.79 Å
Cd ×1 at 0.5000 0.5000 0.5000; neighbours 12 Cd at 3.06 Å
Cd ×8 at 0.1574 0.1574 0.8426; neighbours 9 Cd at 2.87–3.49 Å, 3 La at 3.79 Å
Cd ×12 at 0.0000 0.3456 0.6544; neighbours 8 Cd at 2.86–2.95 Å, 2 La at 3.51 Å
Cd ×12 at 0.5000 0.2666 0.7334; neighbours 11 Cd at 2.95–3.49 Å, 1 La at 3.50 Å
Volume 266.1 Å³ per formula unit, formation energy -0.196 eV/atom

---

La13Cd58
Space group P6_3/mmc (No. 194), 142 atoms in the conventional cell
Cell: a = 15.811 Å, c = 15.401 Å
La ×12 at 0.4119 0.2060 0.5516; neighbours 18 Cd at 3.33–4.21 Å, 1 La at 5.11 Å
La ×6 at 0.8722 0.7445 0.2500; neighbours 17 Cd at 3.27–4.23 Å, 4 La at 4.91–5.11 Å
La ×6 at 0.0859 0.5429 0.7500; neighbours 17 Cd at 3.30–4.03 Å, 2 La at 4.91 Å
La ×2 at 0.0000 0.0000 0.0000; neighbours 14 Cd at 3.16–3.85 Å
Cd ×12 at 0.9054 0.0946 0.6563; neighbours 6 Cd at 2.88–3.17 Å, 4 La at 3.45–3.54 Å
Cd ×12 at 0.0000 0.1997 0.0000; neighbours 6 Cd at 2.86–3.16 Å, 5 La at 3.16–4.23 Å
Cd ×24 at 0.6352 0.9647 0.6024; neighbours 7 Cd at 2.82–3.41 Å, 4 La at 3.38–3.58 Å
Cd ×12 at 0.6009 0.3991 0.0518; neighbours 10 Cd at 2.88–3.54 Å, 3 La at 3.42–3.44 Å
Cd ×12 at 0.5621 0.1242 0.6449; neighbours 10 Cd at 2.81–3.32 Å, 3 La at 3.30–3.53 Å
Cd ×6 at 0.7317 0.2683 0.7500; neighbours 10 Cd at 2.85–3.08 Å, 2 La at 3.50 Å
Cd ×12 at 0.5290 0.7645 0.8417; neighbours 6 Cd at 2.83–3.03 Å, 4 La at 3.27–3.40 Å
Cd ×12 at 0.9169 0.6384 0.7500; neighbours 8 Cd at 2.82–3.32 Å, 4 La at 3.49–3.67 Å
Cd ×4 at 0.6667 0.3333 0.5963; neighbours 9 Cd at 2.91–2.96 Å, 3 La at 3.56 Å
Cd ×2 at 0.3333 0.6667 0.7500; neighbours 12 Cd at 3.03–3.54 Å, 3 La at 3.39 Å
Cd ×6 at 0.5000 0.0000 0.5000; neighbours 8 Cd at 2.81–2.93 Å, 6 La at 4.03–4.21 Å
Cd ×2 at 0.0000 0.0000 0.2500; neighbours 6 Cd at 2.96 Å, 5 La at 3.50–3.85 Å
Volume 1667.1 Å³ per formula unit, formation energy -0.313 eV/atom

---

La3Cd
Space group P6_3/mmc (No. 194), 8 atoms in the conventional cell
Cell: a = 7.230 Å, c = 5.652 Å
La ×6 at 0.3536 0.1768 0.7500; neighbours 12 La at 3.40–4.94 Å, 4 Cd at 3.44–3.62 Å
Cd ×2 at 0.6667 0.3333 0.2500; neighbours 12 La at 3.44–3.62 Å
Volume 127.9 Å³ per formula unit, formation energy -0.120 eV/atom